# TbR2Si2 in I4/mmm (No. 139): R = Co, Rh and Ir (calculated, from a machine-learned potential, ±0.05 eV per atom)

TbCo2Si2: a 3.875 Å; c 9.754 Å; volume per formula unit 73.2 Å³; R–Si distance 2.28 Å; formation energy from the elements −4.06 eV per formula unit. TbRh2Si2: a 4.028 Å; c 9.908 Å; volume per formula unit 80.4 Å³; R–Si distance 2.38 Å; formation energy from the elements −5.67 eV per formula unit. TbIr2Si2: a 4.047 Å; c 9.897 Å; volume per formula unit 81.0 Å³; R–Si distance 2.39 Å; formation energy from the elements −5.41 eV per formula unit.

---

# TbRSn in P6_3mc (No. 186): R = Cu, Ag and Au (±5 kJ/mol per atom)

{"compound": "TbCuSn", "a (Å)": "4.494", "c (Å)": "7.255", "volume per formula unit (Å³)": "63.5", "R–Sn distance (Å)": "2.67", "formation energy from the elements (kJ/mol)": "-211"}
{"compound": "TbAgSn", "a (Å)": "4.670", "c (Å)": "7.339", "volume per formula unit (Å³)": "69.3", "R–Sn distance (Å)": "2.77", "formation energy from the elements (kJ/mol)": "-202"}
{"compound": "TbAuSn", "a (Å)": "4.626", "c (Å)": "7.344", "volume per formula unit (Å³)": "68.1", "R–Sn distance (Å)": "2.76", "formation energy from the elements (kJ/mol)": "-267"}

---

# TbQ3 in Pm-3m (No. 221): Q = Al, In and Tl (±1.2 kcal/mol per atom)

compound,a (Å),volume per formula unit (Å³),shortest distance from Q (Å),formation energy (kcal/mol)
TbAl3,4.233,75.9,2.99,-44
TbIn3,4.562,95.0,3.23,-51
TbTl3,4.644,100.2,3.28,-38

---

# TbJGe in Pnma (No. 62): J = Co, Rh and Ir (±0.05 eV per atom)

{"compound": "TbCoGe", "a (Å)": "6.944", "b (Å)": "4.223", "c (Å)": "7.149", "volume per formula unit (Å³)": "52.4", "J–Ge distance (Å)": "2.46", "formation energy from the elements (eV per formula unit)": "-2.20"}
{"compound": "TbRhGe", "a (Å)": "6.937", "b (Å)": "4.287", "c (Å)": "7.456", "volume per formula unit (Å³)": "55.4", "J–Ge distance (Å)": "2.53", "formation energy from the elements (eV per formula unit)": "-3.09"}
{"compound": "TbIrGe", "a (Å)": "6.878", "b (Å)": "4.269", "c (Å)": "7.544", "volume per formula unit (Å³)": "55.4", "J–Ge distance (Å)": "2.53", "formation energy from the elements (eV per formula unit)": "-2.94"}